## Crystal structures (calculated, ±0.7 kcal/mol per atom)

GaTi2V2S8
Space group Imm2 (No. 44), 26 atoms in the conventional cell
Cell: a = 6.867 Å, b = 6.965 Å, c = 9.815 Å
Ti ×4 at 0.0000 0.7257 0.6074
V ×4 at 0.2143 0.5000 0.3898
Ga ×2 at 0.0000 0.5000 0.9938
S ×4 at 0.7479 0.5000 0.6289
S ×4 at 0.0000 0.2408 0.3725
S ×4 at 0.7385 0.5000 0.1369
S ×4 at 0.5000 0.7255 0.3675
Volume 234.7 Å³ per formula unit, formation energy -375 kcal/mol

Y3GaS6
Space group Cmc2_1 (No. 36), 40 atoms in the conventional cell
Cell: a = 10.617 Å, b = 13.174 Å, c = 6.411 Å
Y ×8 at 0.6847 0.5996 0.7746
Y ×4 at 0.0000 0.4014 0.8624
Ga ×4 at 0.0000 0.2008 0.2377
S ×8 at 0.8341 0.7334 0.5581
S ×8 at 0.1625 0.4694 0.5696
S ×4 at 0.0000 0.2179 0.5884
S ×4 at 0.0000 0.9599 0.5919
Volume 224.2 Å³ per formula unit, formation energy -474 kcal/mol

Y9Ga5S21
Space group R3 (No. 146), 210 atoms in the conventional cell
Cell: a = 16.590 Å, c = 18.190 Å
Y ×9 at 0.3050 0.4647 0.5797
Y ×9 at 0.9761 0.7977 0.2519
Y ×9 at 0.9810 0.8034 0.5720
Y ×9 at 0.0235 0.1996 0.4106
Y ×9 at 0.0233 0.2019 0.7531
Y ×9 at 0.6918 0.5334 0.4067
Ga ×9 at 0.0032 0.6657 0.3874
Ga ×9 at 0.6719 0.6684 0.5540
Ga ×3 at 0.0000 0.0000 0.8587
Ga ×3 at 0.0000 0.0000 0.1620
Ga ×3 at 0.0000 0.0000 0.6632
Ga ×3 at 0.0000 0.0000 0.3573
S ×9 at 0.1181 0.7940 0.3326
S ×9 at 0.1165 0.8014 0.6692
S ×9 at 0.7750 0.1309 0.3348
S ×9 at 0.5597 0.5359 0.5017
S ×9 at 0.8836 0.1991 0.4988
S ×9 at 0.2142 0.8714 0.5029
S ×9 at 0.0012 0.6653 0.5103
S ×9 at 0.6663 0.6676 0.3436
S ×9 at 0.9866 0.8686 0.4282
S ×9 at 0.9886 0.8770 0.7757
S ×9 at 0.6557 0.2036 0.4441
S ×9 at 0.0118 0.1230 0.2740
S ×9 at 0.0083 0.1283 0.6117
S ×9 at 0.3487 0.7994 0.5962
Volume 722.6 Å³ per formula unit, formation energy -1506 kcal/mol
Same arrangement of atoms: Ho9Al5Se21, Tb9Al5S21, Tb9Al5Se21, Dy9Al5Se21

ZnGa2S4
Space group R-3m (No. 166), 21 atoms in the conventional cell
Cell: a = 3.666 Å, c = 36.229 Å
Zn ×3 at 0.0000 0.0000 0.0000
Ga ×6 at 0.6667 0.3333 0.0960
S ×6 at 0.6667 0.3333 0.2098
S ×6 at 0.0000 0.0000 0.2977
Volume 140.6 Å³ per formula unit, formation energy -140 kcal/mol
Same arrangement of atoms: MgIn2Se4, MgAl2S4, Al2FeS4, MgAl2Se4

Zn2Ga2S5
Space group P6_3/mmc (No. 194), 18 atoms in the conventional cell
Cell: a = 3.654 Å, c = 29.953 Å
Zn ×4 at 0.0000 0.0000 0.2996
Ga ×4 at 0.6667 0.3333 0.4142
S ×2 at 0.6667 0.3333 0.7500
S ×4 at 0.6667 0.3333 0.3413
S ×4 at 0.3333 0.6667 0.4478
Volume 173.2 Å³ per formula unit, formation energy -175 kcal/mol
Same arrangement of atoms: Ga2Fe2S5, Zn2Al2S5

ZnGa2S4
Space group C2/c (No. 15), 84 atoms in the conventional cell
Cell: a = 12.489 Å, b = 22.386 Å, c = 6.323 Å, β = 107.86 °
Zn ×4 at 0.0000 0.1241 0.7500
Zn ×4 at 0.5000 0.4553 0.7500
Zn ×4 at 0.5000 0.2854 0.7500
Ga ×8 at 0.2923 0.1268 0.6230
Ga ×8 at 0.7893 0.4595 0.6219
Ga ×8 at 0.8167 0.2978 0.6495
S ×8 at 0.1048 0.1318 0.4860
S ×8 at 0.6052 0.4576 0.4859
S ×8 at 0.6260 0.2854 0.4977
S ×8 at 0.8765 0.3815 0.5031
S ×8 at 0.3678 0.0415 0.5044
S ×8 at 0.3864 0.2007 0.5173
Volume 140.2 Å³ per formula unit, formation energy -140 kcal/mol

## Crystal structures (±3 kJ/mol per atom)

ZnGa2S4
Space group Fddd (No. 70), 224 atoms in the conventional cell, origin choice 2
Cell: a = 11.778 Å, b = 19.693 Å, c = 19.874 Å
Zn ×8 at 0.8750 0.8750 0.8750; neighbours 4 S at 2.47 Å
Zn ×8 at 0.8750 0.8750 0.3750; neighbours 4 S at 2.44 Å
Zn ×16 at 0.8750 0.1417 0.3750; neighbours 4 S at 2.35–2.39 Å
Ga ×32 at 0.4213 0.7752 0.6963; neighbours 4 S at 2.25–2.30 Å
Ga ×32 at 0.1235 0.7386 0.7678; neighbours 4 S at 2.25–2.34 Å
S ×32 at 0.7483 0.9198 0.7867; neighbours 2 Ga at 2.28–2.34 Å, 1 Zn at 2.47 Å
S ×32 at 0.9988 0.9202 0.4630; neighbours 2 Ga at 2.29 Å, 1 Zn at 2.44 Å
S ×32 at 0.7569 0.8046 0.6548; neighbours 2 Ga at 2.25 Å, 1 Zn at 2.39 Å
S ×32 at 0.0176 0.7752 0.5692; neighbours 2 Ga at 2.25–2.27 Å, 1 Zn at 2.35 Å
Volume 144.1 Å³ per formula unit, formation energy -517 kJ/mol

Zn3Ga2S6
Space group P3m1 (No. 156), 11 atoms in the conventional cell
Cell: a = 3.737 Å, c = 17.723 Å
Zn ×1 at 0.6667 0.3333 0.7800; neighbours 4 S at 2.26–2.34 Å
Zn ×1 at 0.3333 0.6667 0.3736; neighbours 4 S at 2.27–2.43 Å
Zn ×1 at 0.6667 0.3333 0.1958; neighbours 4 S at 2.29–2.43 Å
Ga ×1 at 0.3333 0.6667 0.9624; neighbours 4 S at 2.30–2.32 Å
Ga ×1 at 0.0000 0.0000 0.5776; neighbours 6 S at 2.46–2.53 Å
S ×1 at 0.6667 0.3333 0.0068; neighbours 3 Ga at 2.30 Å
S ×1 at 0.3333 0.6667 0.8314; neighbours 1 Ga at 2.32 Å, 3 Zn at 2.34 Å
S ×1 at 0.6667 0.3333 0.6526; neighbours 1 Zn at 2.26 Å, 3 Ga at 2.53 Å
S ×1 at 0.3333 0.6667 0.5108; neighbours 1 Zn at 2.43 Å, 3 Ga at 2.46 Å
S ×1 at 0.6667 0.3333 0.3330; neighbours 4 Zn at 2.27–2.43 Å
S ×1 at 0.3333 0.6667 0.1517; neighbours 3 Zn at 2.29 Å
Volume 214.4 Å³ per formula unit, formation energy -903 kJ/mol

ZnGa2S4
Space group P-42m (No. 111), 7 atoms in the conventional cell
Cell: a = 5.164 Å, c = 5.353 Å
Zn ×1 at 0.0000 0.0000 0.5000; neighbours 4 S at 2.33 Å
Ga ×2 at 0.0000 0.5000 0.0000; neighbours 4 S at 2.29 Å
S ×4 at 0.7349 0.7349 0.7436; neighbours 2 Ga at 2.29 Å, 1 Zn at 2.33 Å
Volume 142.8 Å³ per formula unit, formation energy -639 kJ/mol
Same arrangement of atoms: Ag2HgI4

Zn2Ga2S5
Space group R3m (No. 160), 27 atoms in the conventional cell
Cell: a = 3.703 Å, c = 44.373 Å
Zn ×3 at 0.0000 0.0000 0.6878; neighbours 4 S at 2.27–2.47 Å
Zn ×3 at 0.6667 0.3333 0.8512; neighbours 4 S at 2.23–2.34 Å
Ga ×3 at 0.3333 0.6667 0.7700; neighbours 6 S at 2.44–2.54 Å
Ga ×3 at 0.0000 0.0000 0.9245; neighbours 4 S at 2.29 Å
S ×3 at 0.3333 0.6667 0.6707; neighbours 3 Zn at 2.27 Å
S ×3 at 0.6667 0.3333 0.8008; neighbours 1 Zn at 2.23 Å, 3 Ga at 2.54 Å
S ×3 at 0.6667 0.3333 0.9438; neighbours 3 Ga at 2.30 Å
S ×3 at 0.0000 0.0000 0.7436; neighbours 3 Ga at 2.44 Å, 1 Zn at 2.47 Å
S ×3 at 0.0000 0.0000 0.8729; neighbours 1 Ga at 2.29 Å, 3 Zn at 2.34 Å
Volume 175.6 Å³ per formula unit, formation energy -714 kJ/mol
Same arrangement of atoms: Zn2In2S5, Zn2Al2S5

Zn2Ga2S5
Space group R-3m (No. 166), 27 atoms in the conventional cell
Cell: a = 3.651 Å, c = 44.953 Å
Zn ×6 at 0.0000 0.0000 0.1339; neighbours 6 S at 2.45–2.57 Å
Ga ×6 at 0.0000 0.0000 0.2760; neighbours 4 S at 2.18–2.34 Å
S ×3 at 0.3333 0.6667 0.1667; neighbours 6 Zn at 2.57 Å
S ×6 at 0.0000 0.0000 0.2274; neighbours 1 Ga at 2.18 Å, 3 Zn at 2.45 Å
S ×6 at 0.3333 0.6667 0.0350; neighbours 3 Ga at 2.34 Å
Volume 173.0 Å³ per formula unit, formation energy -736 kJ/mol
Same arrangement of atoms: Zn2Al2S5, Ga2Fe2S5

ZnGa2S4
Space group I-4 (No. 82), 14 atoms in the conventional cell
Cell: a = 5.278 Å, c = 10.333 Å
Zn ×2 at 0.5000 0.5000 0.5000; neighbours 4 S at 2.34 Å
Ga ×2 at 0.5000 0.0000 0.7500; neighbours 4 S at 2.28 Å
Ga ×2 at 0.0000 0.0000 0.5000; neighbours 4 S at 2.28 Å
S ×8 at 0.2529 0.7632 0.3680; neighbours 2 Ga at 2.28 Å, 1 Zn at 2.34 Å
Volume 143.9 Å³ per formula unit, formation energy -643 kJ/mol
Same arrangement of atoms: CuIn2Se4, CdGa2Se4, ZnGa2Se4